# Lowest-energy products of mixtures of solids, 0 K (computed)

MgF2 + SbF3: no products of lower energy found
NiS + 2 Li → Ni + Li2S   -85 ± 3 kcal/mol
Sm2S3 + Gd2S3 → 2 SmGdS3   -1 ± 5 kcal/mol

# MgAF6 (R-3), A = Ti, Cr, Mn, Co and Ni (±0.03 eV per atom)

| compound | a (Å) | c (Å) | A–F distance (Å) | formation energy (eV per formula unit) |
| --- | --- | --- | --- | --- |
| MgTiF6 | 5.198 | 13.285 | 1.86 | -29.47 |
| MgCrF6 | 4.981 | 13.149 | 1.81 | -24.21 |
| MgMnF6 | 4.931 | 13.092 | 1.80 | -23.72 |
| MgCoF6 | 4.852 | 12.928 | 1.77 | -19.44 |
| MgNiF6 | 4.797 | 12.982 | 1.77 | -18.63 |

# AMgF3 (Pm-3m), A = Na, K, Rb and Cs (±0.03 eV/atom)

compound,a (Å),volume per formula unit (Å³),A–F distance (Å),formation energy from the elements (eV/atom)
NaMgF3,3.871,58.0,2.74,-3.510
KMgF3,3.959,62.0,2.80,-3.618
RbMgF3,4.035,65.7,2.85,-3.585
CsMgF3,4.164,72.2,2.94,-3.502